Relaxed crystal structures (calculated, from a machine-learned potential, ±1.2 kcal/mol per atom)

Ta2CN3
Space group P6/mmm (No. 191), 6 atoms in the conventional cell
Cell: a = 5.389 Å, c = 2.777 Å
Ta ×2 at 0.6667 0.3333 0.5000; neighbours 6 N at 2.09 Å, 2 Ta at 2.78 Å
C ×1 at 0.0000 0.0000 0.0000
N ×3 at 0.0000 0.5000 0.0000; neighbours 4 Ta at 2.09 Å
Volume 69.8 Å³ per formula unit, formation energy 43 kcal/mol
Same arrangement of atoms: Ta2BN3, Ta2N3O, Ta2N3F

Ba2TmRuO6
Space group Fm-3m (No. 225), 40 atoms in the conventional cell
Cell: a = 8.269 Å
Ba ×8 at 0.2500 0.2500 0.2500; neighbours 12 O at 2.93 Å
Tm ×4 at 0.5000 0.0000 0.5000; neighbours 6 O at 2.18 Å
Ru ×4 at 0.5000 0.0000 0.0000; neighbours 6 O at 1.95 Å
O ×24 at 0.5000 0.2641 0.5000; neighbours 1 Ru at 1.95 Å, 1 Tm at 2.18 Å, 4 Ba at 2.93 Å
Volume 141.4 Å³ per formula unit, formation energy -635 kcal/mol
Same arrangement of atoms: Ba2FeUO6, K2AgNdF6, Rb2InGaBr6, Cs2NaNdBr6

K3InCl6
Space group Fm-3m (No. 225), 40 atoms in the conventional cell
Cell: a = 10.703 Å
K ×8 at 0.7500 0.7500 0.2500; neighbours 12 Cl at 3.79 Å
K ×4 at 0.5000 0.0000 0.5000; neighbours 6 Cl at 2.87 Å
In ×4 at 0.5000 0.0000 0.0000; neighbours 6 Cl at 2.48 Å
Cl ×24 at 0.7318 0.0000 0.0000; neighbours 1 In at 2.48 Å, 5 K at 2.87–3.79 Å
Volume 306.5 Å³ per formula unit, formation energy -432 kcal/mol
Same arrangement of atoms: Cs3SmCl6, Cs3AsI6, K3CeBr6, Rb3SbBr6

Nd2Fe17H3
Space group R-3m (No. 166), 66 atoms in the conventional cell
Cell: a = 8.635 Å, c = 12.415 Å
Nd ×6 at 0.3333 0.6667 0.3236; neighbours 3 H at 2.50 Å, 19 Fe at 3.06–3.32 Å
Fe ×9 at 0.8333 0.1667 0.1667; neighbours 10 Fe at 2.43–2.64 Å, 2 Nd at 3.32 Å
Fe ×18 at 0.2839 0.2839 0.0000; neighbours 1 H at 1.87 Å, 10 Fe at 2.43–2.73 Å, 2 Nd at 3.12 Å
Fe ×18 at 0.1646 0.8354 0.1775; neighbours 1 H at 1.93 Å, 9 Fe at 2.48–2.69 Å, 3 Nd at 3.11–3.27 Å
Fe ×6 at 0.3333 0.6667 0.5700; neighbours 13 Fe at 2.40–2.73 Å, 1 Nd at 3.06 Å
H ×9 at 0.1667 0.8333 0.3333; neighbours 4 Fe at 1.87–1.93 Å, 2 Nd at 2.50 Å
Volume 267.2 Å³ per formula unit, formation energy -8 kcal/mol
Same arrangement of atoms: Ce2Fe17H3, Co17Y2H3, Fe17Th2H3, Co17Sm2H3